Crystal structures (calculated, machine-learned potential, ±5 kJ/mol per atom)

Mg14MoW
Space group Pm (No. 6), 16 atoms in the conventional cell
Cell: a = 6.179 Å, b = 10.008 Å, c = 6.241 Å, β = 119.63 °
Mg ×1; neighbours 12 Mg at 3.08–3.25 Å
Mg ×1; neighbours 12 Mg at 3.08–3.25 Å
Mg ×1; neighbours 8 Mg at 2.92–3.10 Å, 2 Mo at 2.99–3.28 Å, 2 W at 3.00–3.28 Å
Mg ×1; neighbours 12 Mg at 3.09–3.35 Å
Mg ×1; neighbours 8 Mg at 3.02–3.10 Å, 2 W at 3.11–3.18 Å, 2 Mo at 3.11–3.18 Å
Mg ×1; neighbours 12 Mg at 3.09–3.17 Å
Mg ×2; neighbours 10 Mg at 2.92–3.35 Å, 1 W at 3.04 Å, 1 Mo at 3.05 Å
Mg ×2; neighbours 1 Mo at 2.87 Å, 1 W at 2.87 Å, 10 Mg at 3.06–3.17 Å
Mg ×2; neighbours 1 Mo at 2.98 Å, 11 Mg at 2.99–3.27 Å
Mg ×2; neighbours 1 W at 2.98 Å, 11 Mg at 2.99–3.27 Å
Mo ×1; neighbours 2 W at 2.43–3.75 Å, 10 Mg at 2.87–3.28 Å
W ×1; neighbours 2 Mo at 2.43–3.75 Å, 10 Mg at 2.87–3.28 Å
Volume 335.5 Å³ per formula unit, formation energy 318 kJ/mol

Mg6YMo
Space group Amm2 (No. 38), 16 atoms in the conventional cell
Cell: a = 5.060 Å, b = 6.107 Å, c = 11.424 Å
Y ×2; neighbours 2 Mo at 3.06 Å, 10 Mg at 3.15–3.24 Å
Mg ×4; neighbours 8 Mg at 3.05–3.23 Å, 2 Mo at 3.14–3.34 Å, 2 Y at 3.23 Å
Mg ×4; neighbours 8 Mg at 2.88–3.52 Å, 2 Mo at 3.05 Å, 2 Y at 3.17 Å
Mg ×2; neighbours 10 Mg at 3.07–3.32 Å, 2 Y at 3.15 Å
Mg ×2; neighbours 10 Mg at 2.96–3.52 Å, 2 Mo at 3.03 Å
Mo ×2; neighbours 10 Mg at 3.03–3.34 Å, 2 Y at 3.06 Å
Volume 176.5 Å³ per formula unit, formation energy 187 kJ/mol

Mg14MoZn
Space group P-6m2 (No. 187), 16 atoms in the conventional cell
Cell: a = 6.229 Å, c = 9.937 Å
Mg ×3; neighbours 10 Mg at 3.06–3.12 Å, 2 Zn at 3.11 Å
Mg ×3; neighbours 10 Mg at 3.06–3.13 Å, 2 Mo at 3.11 Å
Mg ×6; neighbours 10 Mg at 2.97–3.26 Å, 1 Mo at 2.98 Å, 1 Zn at 3.05 Å
Mg ×2; neighbours 12 Mg at 3.06–3.12 Å
Zn ×1; neighbours 12 Mg at 3.05–3.11 Å
Mo ×1; neighbours 12 Mg at 2.98–3.11 Å
Volume 333.9 Å³ per formula unit, formation energy 162 kJ/mol
Same arrangement of atoms: KMg14Mo, Mg14HfAl, Mg14HfSi, Mg14FeCu

Mg6MoZn
Space group Amm2 (No. 38), 16 atoms in the conventional cell
Cell: a = 4.825 Å, b = 5.978 Å, c = 10.696 Å
Mg ×4; neighbours 8 Mg at 2.97–3.03 Å, 2 Zn at 3.01–3.11 Å, 2 Mo at 3.04–3.08 Å
Mg ×4; neighbours 8 Mg at 2.86–3.22 Å, 2 Mo at 2.96 Å, 2 Zn at 3.00 Å
Mg ×2; neighbours 2 Zn at 2.93 Å, 10 Mg at 2.97–3.16 Å
Mg ×2; neighbours 2 Mo at 2.90 Å, 10 Mg at 2.91–3.22 Å
Zn ×2; neighbours 10 Mg at 2.93–3.11 Å, 2 Mo at 2.99 Å
Mo ×2; neighbours 10 Mg at 2.90–3.08 Å, 2 Zn at 2.99 Å
Volume 154.2 Å³ per formula unit, formation energy 158 kJ/mol

Mg14ZrMo
Space group Amm2 (No. 38), 32 atoms in the conventional cell
Cell: a = 10.143 Å, b = 6.082 Å, c = 11.171 Å
Mg ×2; neighbours 12 Mg at 3.04–3.21 Å
Mg ×2; neighbours 12 Mg at 3.04–3.19 Å
Mg ×4; neighbours 8 Mg at 2.99–3.16 Å, 2 Mo at 3.14–3.22 Å, 2 Zr at 3.17–3.19 Å
Mg ×4; neighbours 12 Mg at 3.02–3.26 Å
Mg ×8; neighbours 10 Mg at 2.98–3.30 Å, 1 Mo at 3.02 Å, 1 Zr at 3.07 Å
Mg ×4; neighbours 11 Mg at 3.05–3.23 Å, 1 Zr at 3.08 Å
Mg ×4; neighbours 1 Mo at 2.92 Å, 11 Mg at 3.05–3.30 Å
Zr ×2; neighbours 2 Mo at 3.04 Å, 10 Mg at 3.07–3.19 Å
Mo ×2; neighbours 10 Mg at 2.92–3.22 Å, 2 Zr at 3.04 Å
Volume 344.6 Å³ per formula unit, formation energy 174 kJ/mol

Mg6ZrMo
Space group Amm2 (No. 38), 16 atoms in the conventional cell
Cell: a = 4.907 Å, b = 6.069 Å, c = 11.144 Å
Mg ×4; neighbours 8 Mg at 2.94–3.27 Å, 2 Zr at 2.96–3.38 Å, 2 Mo at 3.19 Å
Mg ×2; neighbours 10 Mg at 3.00–3.27 Å, 2 Zr at 3.05 Å
Mg ×4; neighbours 8 Mg at 2.94–3.20 Å, 2 Mo at 2.96–3.39 Å, 2 Zr at 3.19 Å
Mg ×2; neighbours 10 Mg at 3.00–3.20 Å, 2 Mo at 3.04 Å
Zr ×2; neighbours 2 Mo at 2.72 Å, 10 Mg at 2.96–3.38 Å
Mo ×2; neighbours 2 Zr at 2.72 Å, 10 Mg at 2.96–3.39 Å
Volume 165.9 Å³ per formula unit, formation energy 147 kJ/mol

Mg6ZrMo
Space group Amm2 (No. 38), 16 atoms in the conventional cell
Cell: a = 5.026 Å, b = 5.828 Å, c = 11.246 Å
Mg ×4; neighbours 8 Mg at 2.91–3.18 Å, 2 Mo at 3.14–3.20 Å, 2 Zr at 3.16 Å
Mg ×4; neighbours 8 Mg at 2.83–3.42 Å, 2 Mo at 3.05 Å, 2 Zr at 3.10 Å
Mg ×2; neighbours 10 Mg at 2.92–3.23 Å, 2 Zr at 3.03 Å
Mg ×2; neighbours 10 Mg at 2.91–3.42 Å, 2 Mo at 2.96 Å
Zr ×2; neighbours 2 Mo at 2.91 Å, 10 Mg at 3.03–3.17 Å
Mo ×2; neighbours 2 Zr at 2.91 Å, 10 Mg at 2.96–3.20 Å
Volume 164.7 Å³ per formula unit, formation energy 191 kJ/mol

Mg3N
Space group C2/m (No. 12), 16 atoms in the conventional cell
Cell: a = 5.468 Å, b = 9.463 Å, c = 5.458 Å, β = 111.07 °
Mg ×8; neighbours 2 N at 2.12 Å
Mg ×4; neighbours 2 N at 2.13 Å
N ×4; neighbours 6 Mg at 2.12 Å
Volume 65.9 Å³ per formula unit, formation energy -166 kJ/mol